# Relaxed crystal structure (computed, machine-learned potential, ±0.05 eV/atom)

### HfRh2Ge
Space group P4/mmm (No. 123), 4 atoms in the conventional cell
Cell: a = 4.099 Å, c = 3.627 Å
Hf ×1 at 0.0000 0.0000 0.5000
Ge ×1 at 0.5000 0.5000 0.5000
Rh ×2 at 0.0000 0.5000 0.0000
Volume 60.9 Å³ per formula unit, formation energy -0.758 eV/atom